Relaxed crystal structures (calculated, ±0.03 eV per atom)

La2S3
Space group I-42d (No. 122), 80 atoms in the conventional cell
Cell: a = 8.692 Å, c = 25.979 Å
La ×8 at 0.0000 0.0000 0.6653; neighbours 8 S at 2.89–3.08 Å
La ×8 at 0.3797 0.7500 0.6250; neighbours 8 S at 2.91–3.14 Å
La ×16 at 0.2586 0.1387 0.5390; neighbours 8 S at 2.87–3.25 Å
S ×16 at 0.6812 0.9264 0.6453; neighbours 5 La at 2.87–3.08 Å
S ×16 at 0.0723 0.6748 0.6829; neighbours 6 La at 2.91–3.25 Å
S ×16 at 0.6677 0.9188 0.9838; neighbours 5 La at 2.88–3.08 Å
Volume 122.7 Å³ per formula unit, formation energy -12.37 eV per formula unit
Same arrangement of atoms: Ac2S3, Lu2S3, Tb2S3, Pu2S3

La10S19
Space group P4_2/n (No. 86), 58 atoms in the conventional cell, origin choice 2
Cell: a = 9.075 Å, c = 16.266 Å
La ×8 at 0.0406 0.3488 0.8763; neighbours 9 S at 2.93–3.21 Å
La ×8 at 0.9436 0.6458 0.6017; neighbours 8 S at 2.88–3.15 Å
La ×4 at 0.2500 0.7500 0.8872; neighbours 9 S at 2.92–3.03 Å
S ×8 at 0.6476 0.5529 0.5617; neighbours 5 La at 2.89–3.02 Å
S ×8 at 0.9508 0.6514 0.4246; neighbours 5 La at 2.88–3.05 Å
S ×8 at 0.9177 0.1136 0.7497; neighbours 1 S at 2.13 Å, 4 La at 2.92–3.17 Å
S ×4 at 0.2500 0.7500 0.5672; neighbours 5 La at 2.93–2.99 Å
S ×8 at 0.6997 0.0276 0.7489; neighbours 1 S at 2.13 Å, 4 La at 2.91–3.21 Å
S ×2 at 0.2500 0.2500 0.7500; neighbours 4 La at 2.94 Å
Volume 669.9 Å³ per formula unit, formation energy -64.01 eV per formula unit
Same arrangement of atoms: Nd10Se19, Pr10Se19, Nd10S19, Tm10S19

La2S3
Space group Pnma (No. 62), 20 atoms in the conventional cell
Cell: a = 7.555 Å, b = 4.128 Å, c = 15.791 Å
La ×4 at 0.6453 0.7500 0.2959; neighbours 8 S at 2.87–3.12 Å
La ×4 at 0.2649 0.7500 0.9556; neighbours 7 S at 2.87–3.06 Å
S ×4 at 0.8724 0.7500 0.9332; neighbours 5 La at 2.90–3.00 Å
S ×4 at 0.6451 0.7500 0.7196; neighbours 5 La at 2.87–3.02 Å
S ×4 at 0.9912 0.2500 0.6101; neighbours 5 La at 2.87–3.12 Å
Volume 123.1 Å³ per formula unit, formation energy -12.45 eV per formula unit

LaS2
Space group P2_1/c (No. 14), 12 atoms in the conventional cell
Cell: a = 8.155 Å, b = 4.105 Å, c = 8.134 Å, β = 90.17 °
La ×4 at 0.2760 0.7111 0.8693; neighbours 9 S at 2.87–3.21 Å
S ×4 at 0.9978 0.6533 0.6052; neighbours 1 S at 2.13 Å, 4 La at 2.89–3.21 Å
S ×4 at 0.6348 0.7384 0.8750; neighbours 5 La at 2.87–3.15 Å
Volume 68.1 Å³ per formula unit, formation energy -6.44 eV per formula unit

LaScS3
Space group Pnma (No. 62), 20 atoms in the conventional cell
Cell: a = 7.174 Å, b = 9.564 Å, c = 6.526 Å
La ×4 at 0.9056 0.7500 0.5331; neighbours 8 S at 2.86–3.32 Å
Sc ×4 at 0.0000 0.0000 0.0000; neighbours 6 S at 2.52–2.58 Å
S ×8 at 0.6887 0.5573 0.8198; neighbours 2 Sc at 2.55–2.58 Å, 3 La at 2.91–3.32 Å
S ×4 at 0.9692 0.2500 0.8830; neighbours 2 Sc at 2.52 Å, 2 La at 2.86 Å
Volume 111.9 Å³ per formula unit, formation energy -11.95 eV per formula unit

La5SmS8
Space group I-4 (No. 82), 28 atoms in the conventional cell
Cell: a = 8.684 Å, c = 8.657 Å
La ×8 at 0.7499 0.6275 0.6226; neighbours 8 S at 2.92–3.09 Å
La ×2 at 0.0000 0.0000 0.5000; neighbours 8 S at 2.93–3.06 Å
Sm ×2 at 0.0000 0.5000 0.2500; neighbours 8 S at 2.95–3.10 Å
S ×8 at 0.6751 0.9237 0.4472; neighbours 5 La at 2.92–3.09 Å, 1 Sm at 3.10 Å
S ×8 at 0.9247 0.1728 0.2016; neighbours 5 La at 2.92–3.09 Å, 1 Sm at 2.95 Å
Volume 326.4 Å³ per formula unit, formation energy -34.47 eV per formula unit
Same arrangement of atoms: AgPr5S8, CsNd5Se8

---

Relaxed crystal structures (±0.9 kcal/mol per atom)

### La2SmS4
Space group I-42d (No. 122), 28 atoms in the conventional cell
Cell: a = 8.690 Å, c = 8.652 Å
La ×8 at 0.8708 0.7500 0.6250; neighbours 8 S at 2.91–3.11 Å
Sm ×4 at 0.0000 0.5000 0.2500; neighbours 8 S at 2.94–3.09 Å
S ×16 at 0.5756 0.8258 0.4477; neighbours 4 La at 2.91–3.11 Å, 2 Sm at 2.94–3.09 Å
Volume 163.3 Å³ per formula unit, formation energy -401 kcal/mol

---

### La2SnS5
Space group Pbam (No. 55), 16 atoms in the conventional cell
Cell: a = 7.873 Å, b = 11.208 Å, c = 4.002 Å
La ×4 at 0.5755 0.6687 0.0000; neighbours 9 S at 2.82–3.25 Å
Sn ×2 at 0.5000 0.0000 0.5000; neighbours 6 S at 2.53–2.61 Å
S ×4 at 0.6881 0.9309 0.0000; neighbours 2 Sn at 2.61 Å, 3 La at 3.07–3.25 Å
S ×4 at 0.8576 0.7021 0.5000; neighbours 1 Sn at 2.53 Å, 4 La at 3.01 Å
S ×2 at 0.5000 0.5000 0.5000; neighbours 4 La at 2.82 Å
Volume 176.6 Å³ per formula unit, formation energy -330 kcal/mol

---

### SrLa2S4
Space group I-42d (No. 122), 28 atoms in the conventional cell
Cell: a = 8.734 Å, c = 8.719 Å
Sr ×4 at 0.5000 0.0000 0.2500; neighbours 8 S at 2.97–3.14 Å
La ×8 at 0.3708 0.7500 0.6250; neighbours 8 S at 2.90–3.11 Å
S ×16 at 0.0759 0.6738 0.4445; neighbours 4 La at 2.90–3.11 Å, 2 Sr at 2.97–3.14 Å
Volume 166.3 Å³ per formula unit, formation energy -405 kcal/mol

---

### TlLa5S8
Space group I-4 (No. 82), 28 atoms in the conventional cell
Cell: a = 8.785 Å, c = 8.674 Å
La ×8 at 0.2483 0.6332 0.6301; neighbours 8 S at 2.88–3.21 Å
La ×2 at 0.0000 0.5000 0.2500; neighbours 8 S at 2.92–3.05 Å
Tl ×2 at 0.5000 0.5000 0.0000; neighbours 8 S at 3.08–3.21 Å
S ×8 at 0.1817 0.9241 0.8115; neighbours 5 La at 2.88–3.21 Å, 1 Tl at 3.21 Å
S ×8 at 0.4211 0.1624 0.0503; neighbours 5 La at 2.91–3.08 Å, 1 Tl at 3.08 Å
Volume 334.7 Å³ per formula unit, formation energy -729 kcal/mol

---

### LaTmS3
Space group P2_1/m (No. 11), 40 atoms in the conventional cell
Cell: a = 10.972 Å, b = 3.986 Å, c = 21.466 Å, β = 101.40 °
La ×2 at 0.1982 0.7500 0.2655; neighbours 8 S at 2.91–3.46 Å
La ×2 at 0.5902 0.7500 0.3656; neighbours 8 S at 2.86–3.32 Å
La ×2 at 0.8088 0.7500 0.2341; neighbours 8 S at 2.92–2.99 Å
La ×2 at 0.7010 0.7500 0.0361; neighbours 8 S at 2.91–3.16 Å
Tm ×2 at 0.9467 0.7500 0.9161; neighbours 6 S at 2.59–2.78 Å
Tm ×2 at 0.5282 0.7500 0.8504; neighbours 6 S at 2.63–2.79 Å
Tm ×2 at 0.6818 0.7500 0.5464; neighbours 7 S at 2.68–2.91 Å
Tm ×2 at 0.0229 0.7500 0.5878; neighbours 7 S at 2.71–2.90 Å
S ×2 at 0.4141 0.7500 0.5344; neighbours 3 Tm at 2.71–2.90 Å, 2 La at 2.94 Å
S ×2 at 0.2942 0.7500 0.8648; neighbours 1 Tm at 2.65 Å, 4 La at 2.91–2.97 Å
S ×2 at 0.7531 0.7500 0.8252; neighbours 2 Tm at 2.59–2.63 Å, 2 La at 2.91 Å
S ×2 at 0.8636 0.7500 0.4646; neighbours 4 Tm at 2.71–2.91 Å, 1 La at 3.32 Å
S ×2 at 0.9929 0.7500 0.7191; neighbours 1 Tm at 2.90 Å, 4 La at 2.96–2.97 Å
S ×2 at 0.2479 0.7500 0.6724; neighbours 1 Tm at 2.76 Å, 4 La at 2.89–2.98 Å
S ×2 at 0.6251 0.7500 0.6624; neighbours 1 Tm at 2.68 Å, 4 La at 2.99–3.06 Å
S ×2 at 0.1414 0.7500 0.0141; neighbours 3 Tm at 2.69–2.78 Å, 2 La at 2.98 Å
S ×2 at 0.4424 0.7500 0.0572; neighbours 2 Tm at 2.79 Å, 3 La at 2.96–3.03 Å
S ×2 at 0.5343 0.7500 0.2294; neighbours 2 Tm at 2.63 Å, 2 La at 2.86–2.99 Å
S ×2 at 0.9564 0.7500 0.1351; neighbours 2 Tm at 2.60 Å, 3 La at 2.92–3.46 Å
S ×2 at 0.1561 0.7500 0.4015; neighbours 4 Tm at 2.76–2.84 Å, 1 La at 3.04 Å
Volume 115.0 Å³ per formula unit, formation energy -283 kcal/mol

---

### La2US5
Space group Pnma (No. 62), 32 atoms in the conventional cell
Cell: a = 11.894 Å, b = 8.244 Å, c = 7.516 Å
La ×8 at 0.1748 0.0015 0.5338; neighbours 9 S at 2.95–3.89 Å
U ×4 at 0.0081 0.2500 0.0672; neighbours 7 S at 2.69–2.89 Å
S ×8 at 0.9090 0.4611 0.8324; neighbours 2 U at 2.69–2.74 Å, 3 La at 2.95–3.89 Å
S ×4 at 0.1894 0.2500 0.8384; neighbours 1 U at 2.76 Å, 4 La at 3.01–3.08 Å
S ×4 at 0.0018 0.2500 0.4514; neighbours 1 U at 2.89 Å, 4 La at 2.95–2.97 Å
S ×4 at 0.7863 0.2500 0.1860; neighbours 1 U at 2.79 Å, 4 La at 2.95–2.99 Å
Volume 184.2 Å³ per formula unit, formation energy -425 kcal/mol